Crystal structures (calculated, ±0.03 eV/atom)

### SrCa7Mn7CrO23
Space group P1 (No. 1), 39 atoms in the conventional cell
Cell: a = 7.491 Å, b = 7.530 Å, c = 7.534 Å, α = 90.06 °, β = 90.12 °, γ = 90.24 °
Sr ×1 at 0.7425 0.7591 0.7560; neighbours 11 O at 2.42–3.04 Å
Ca ×1 at 0.7515 0.7317 0.2638; neighbours 11 O at 2.31–3.06 Å
Ca ×1 at 0.2543 0.7499 0.7456; neighbours 11 O at 2.29–3.07 Å
Ca ×1 at 0.2649 0.7201 0.2537; neighbours 10 O at 2.35–3.10 Å
Ca ×1 at 0.7205 0.2795 0.7395; neighbours 10 O at 2.28–3.10 Å
Ca ×1 at 0.7554 0.2362 0.2612; neighbours 12 O at 2.34–3.07 Å
Ca ×1 at 0.2358 0.2682 0.7460; neighbours 11 O at 2.31–3.15 Å
Ca ×1 at 0.2896 0.2465 0.2530; neighbours 10 O at 2.32–3.05 Å
Mn ×1 at 0.0030 0.0032 0.4932; neighbours 5 O at 1.89–2.00 Å
Mn ×1 at 0.5071 0.9986 0.0084; neighbours 6 O at 1.85–1.96 Å
Mn ×1 at 0.4973 0.9981 0.5067; neighbours 6 O at 1.90–1.94 Å
Mn ×1 at 0.9968 0.4935 0.9973; neighbours 6 O at 1.90–2.32 Å
Mn ×1 at 0.9988 0.4963 0.4998; neighbours 6 O at 1.88–1.96 Å
Mn ×1 at 0.4980 0.4969 0.0022; neighbours 6 O at 1.89–1.92 Å
Mn ×1 at 0.4973 0.4993 0.5009; neighbours 6 O at 1.89–1.92 Å
Cr ×1 at 0.0198 0.0095 0.0172; neighbours 5 O at 1.71–2.09 Å
O ×1 at 0.0391 0.0637 0.2378; neighbours 1 Cr at 1.72 Å, 1 Mn at 2.00 Å, 3 Ca at 2.33–3.10 Å
O ×1 at 0.5457 0.0248 0.7572; neighbours 2 Mn at 1.93 Å, 3 Ca at 2.32–3.00 Å, 1 Sr at 2.49 Å
O ×1 at 0.4489 0.9741 0.2576; neighbours 2 Mn at 1.92–1.94 Å, 4 Ca at 2.35–3.02 Å
O ×1 at 0.0355 0.5223 0.7456; neighbours 2 Mn at 1.88–1.93 Å, 3 Ca at 2.37–2.98 Å, 1 Sr at 2.84 Å
O ×1 at 0.9597 0.4814 0.2465; neighbours 2 Mn at 1.90–1.93 Å, 4 Ca at 2.40–3.05 Å
O ×1 at 0.4672 0.4722 0.7513; neighbours 2 Mn at 1.91 Å, 3 Ca at 2.31–2.64 Å, 1 Sr at 2.98 Å
O ×1 at 0.5204 0.5282 0.2517; neighbours 2 Mn at 1.90 Å, 4 Ca at 2.31–2.82 Å
O ×1 at 0.0271 0.7839 0.9806; neighbours 1 Cr at 1.72 Å, 1 Mn at 2.20 Å, 3 Ca at 2.47–3.00 Å, 1 Sr at 2.73 Å
O ×1 at 0.0316 0.7528 0.4741; neighbours 2 Mn at 1.90–1.96 Å, 3 Ca at 2.43–2.64 Å, 1 Sr at 3.04 Å
O ×1 at 0.4599 0.7475 0.9785; neighbours 2 Mn at 1.92–1.93 Å, 3 Ca at 2.33–3.06 Å, 1 Sr at 2.70 Å
O ×1 at 0.4661 0.7481 0.5263; neighbours 2 Mn at 1.90 Å, 3 Ca at 2.29–2.92 Å, 1 Sr at 2.70 Å
O ×1 at 0.9590 0.1999 0.9103; neighbours 1 Cr at 1.71 Å, 3 Ca at 2.28–3.07 Å, 1 Mn at 2.32 Å
O ×1 at 0.9610 0.2495 0.5336; neighbours 2 Mn at 1.90 Å, 3 Ca at 2.39–2.61 Å
O ×1 at 0.5358 0.2476 0.0380; neighbours 2 Mn at 1.90–1.92 Å, 4 Ca at 2.35–3.15 Å
O ×1 at 0.5284 0.2483 0.4742; neighbours 2 Mn at 1.91 Å, 4 Ca at 2.34–3.01 Å
O ×1 at 0.7473 0.9617 0.0549; neighbours 1 Mn at 1.85 Å, 1 Cr at 2.09 Å, 2 Ca at 2.34–2.59 Å, 1 Sr at 2.72 Å
O ×1 at 0.7496 0.9681 0.4717; neighbours 2 Mn at 1.92 Å, 3 Ca at 2.37–3.10 Å, 1 Sr at 2.66 Å
O ×1 at 0.2530 0.0392 0.9611; neighbours 1 Cr at 1.81 Å, 1 Mn at 1.96 Å, 3 Ca at 2.37–2.72 Å
O ×1 at 0.2460 0.0262 0.5583; neighbours 2 Mn at 1.89–1.94 Å, 3 Ca at 2.31–2.86 Å
O ×1 at 0.7465 0.5191 0.9696; neighbours 2 Mn at 1.89 Å, 1 Sr at 2.42 Å, 3 Ca at 2.51–3.06 Å
O ×1 at 0.7468 0.5283 0.5278; neighbours 2 Mn at 1.89–1.92 Å, 1 Sr at 2.44 Å, 3 Ca at 2.47–2.98 Å
O ×1 at 0.2457 0.4614 0.0325; neighbours 2 Mn at 1.90–1.92 Å, 4 Ca at 2.34–3.07 Å
O ×1 at 0.2468 0.4651 0.4662; neighbours 2 Mn at 1.89–1.91 Å, 4 Ca at 2.32–3.00 Å
Volume 425.0 Å³ per formula unit, formation energy -2.556 eV/atom

---

### SrCa7Mn6Cr2O24
Space group P1 (No. 1), 40 atoms in the conventional cell
Cell: a = 7.452 Å, b = 7.455 Å, c = 7.473 Å, α = 89.92 °, β = 89.74 °, γ = 89.92 °
Sr ×1 at 0.7363 0.2497 0.2401; neighbours 12 O at 2.40–3.09 Å
Ca ×1 at 0.7351 0.2511 0.7277; neighbours 12 O at 2.31–3.14 Å
Ca ×1 at 0.2362 0.2521 0.2306; neighbours 12 O at 2.32–3.14 Å
Ca ×1 at 0.2301 0.2516 0.7351; neighbours 12 O at 2.33–3.14 Å
Ca ×1 at 0.7705 0.7487 0.2669; neighbours 12 O at 2.33–3.14 Å
Ca ×1 at 0.7647 0.7485 0.7661; neighbours 12 O at 2.31–3.02 Å
Ca ×1 at 0.2629 0.7493 0.2725; neighbours 12 O at 2.32–3.14 Å
Ca ×1 at 0.2723 0.7485 0.7641; neighbours 12 O at 2.33–3.14 Å
Mn ×1 at 0.0012 0.9987 0.5013; neighbours 6 O at 1.88–1.91 Å
Mn ×1 at 0.5000 0.9986 0.9996; neighbours 6 O at 1.89–1.92 Å
Mn ×1 at 0.4985 0.9986 0.5013; neighbours 6 O at 1.89–1.91 Å
Mn ×1 at 0.0012 0.5010 0.5013; neighbours 6 O at 1.87–1.91 Å
Mn ×1 at 0.4993 0.5011 0.9992; neighbours 6 O at 1.89–1.92 Å
Mn ×1 at 0.4989 0.5014 0.5009; neighbours 6 O at 1.89–1.91 Å
Cr ×1 at 0.0022 0.9988 0.9970; neighbours 6 O at 1.88–1.93 Å
Cr ×1 at 0.0007 0.5009 0.9978; neighbours 6 O at 1.85–1.94 Å
O ×1 at 0.0339 0.9675 0.2490; neighbours 1 Cr at 1.91 Å, 1 Mn at 1.91 Å, 3 Ca at 2.36–2.61 Å, 1 Sr at 3.06 Å
O ×1 at 0.9638 0.0341 0.7511; neighbours 1 Cr at 1.88 Å, 1 Mn at 1.91 Å, 4 Ca at 2.35–3.13 Å
O ×1 at 0.4590 0.0331 0.2508; neighbours 2 Mn at 1.91 Å, 3 Ca at 2.33–3.14 Å, 1 Sr at 2.63 Å
O ×1 at 0.5354 0.9611 0.7506; neighbours 2 Mn at 1.90 Å, 4 Ca at 2.33–3.14 Å
O ×1 at 0.0370 0.5339 0.2530; neighbours 1 Mn at 1.89 Å, 1 Cr at 1.94 Å, 3 Ca at 2.33–2.58 Å, 1 Sr at 3.09 Å
O ×1 at 0.9616 0.4647 0.7462; neighbours 1 Mn at 1.87 Å, 1 Cr at 1.92 Å, 4 Ca at 2.33–3.14 Å
O ×1 at 0.4591 0.4673 0.2504; neighbours 2 Mn at 1.91 Å, 3 Ca at 2.32–3.13 Å, 1 Sr at 2.63 Å
O ×1 at 0.5373 0.5378 0.7500; neighbours 2 Mn at 1.90 Å, 4 Ca at 2.32–3.13 Å
O ×1 at 0.9822 0.2549 0.0283; neighbours 2 Cr at 1.85–1.93 Å, 1 Sr at 2.42 Å, 3 Ca at 2.43–2.91 Å
O ×1 at 0.0357 0.2490 0.4704; neighbours 2 Mn at 1.90 Å, 3 Ca at 2.33–2.95 Å, 1 Sr at 2.82 Å
O ×1 at 0.5371 0.2499 0.9667; neighbours 2 Mn at 1.91 Å, 3 Ca at 2.31–2.98 Å, 1 Sr at 2.53 Å
O ×1 at 0.4755 0.2498 0.5399; neighbours 2 Mn at 1.90 Å, 3 Ca at 2.33–2.93 Å, 1 Sr at 2.96 Å
O ×1 at 0.0276 0.7466 0.9608; neighbours 2 Cr at 1.86–1.91 Å, 4 Ca at 2.34–2.98 Å
O ×1 at 0.9663 0.7506 0.5297; neighbours 2 Mn at 1.88 Å, 4 Ca at 2.31–2.92 Å
O ×1 at 0.4564 0.7501 0.0290; neighbours 2 Mn at 1.89 Å, 4 Ca at 2.32–3.02 Å
O ×1 at 0.5227 0.7501 0.4584; neighbours 2 Mn at 1.89 Å, 4 Ca at 2.33–2.94 Å
O ×1 at 0.7497 0.9608 0.0328; neighbours 1 Mn at 1.90 Å, 1 Cr at 1.92 Å, 3 Ca at 2.36–3.14 Å, 1 Sr at 2.66 Å
O ×1 at 0.7496 0.0238 0.4710; neighbours 2 Mn at 1.89 Å, 1 Sr at 2.41 Å, 3 Ca at 2.56–3.01 Å
O ×1 at 0.2499 0.0354 0.9646; neighbours 1 Cr at 1.88 Å, 1 Mn at 1.90 Å, 4 Ca at 2.36–3.14 Å
O ×1 at 0.2490 0.9674 0.5409; neighbours 2 Mn at 1.89 Å, 4 Ca at 2.34–3.14 Å
O ×1 at 0.7503 0.5364 0.0352; neighbours 1 Cr at 1.90 Å, 1 Mn at 1.91 Å, 3 Ca at 2.35–3.14 Å, 1 Sr at 2.63 Å
O ×1 at 0.7491 0.4767 0.4680; neighbours 2 Mn at 1.89–1.90 Å, 1 Sr at 2.40 Å, 3 Ca at 2.53–3.02 Å
O ×1 at 0.2517 0.4686 0.9600; neighbours 1 Mn at 1.89 Å, 1 Cr at 1.91 Å, 4 Ca at 2.34–3.14 Å
O ×1 at 0.2499 0.5318 0.5415; neighbours 2 Mn at 1.89 Å, 4 Ca at 2.33–3.13 Å
Volume 415.2 Å³ per formula unit, formation energy -2.554 eV/atom

---

### SrCa7Mn7CrO22
Space group P1 (No. 1), 152 atoms in the conventional cell
Cell: a = 10.634 Å, b = 10.669 Å, c = 15.259 Å, α = 89.96 °, β = 89.71 °, γ = 89.48 °
Sr: neighbours 8 to 11 O at 2.37–3.37 Å
Ca: neighbours 6 to 12 O at 2.22–3.14 Å
Mn: neighbours 4 to 6 O at 1.80–2.39 Å
Cr: neighbours 4 to 6 O at 1.69–2.12 Å
O: neighbours 0 to 2 Mn at 1.80–2.39 Å, 0 to 4 Ca at 2.22–3.14 Å, 0 to 3 Sr at 2.37–3.37 Å, 0 to 2 Cr at 1.69–2.12 Å
Volume 432.8 Å³ per formula unit, formation energy -2.552 eV/atom

* * *

### SrCa7Mn7CrO20
Space group P1 (No. 1), 144 atoms in the conventional cell
Cell: a = 10.834 Å, b = 10.964 Å, c = 15.068 Å, α = 89.83 °, β = 89.86 °, γ = 89.09 °
Sr: neighbours 8 to 10 O at 2.35–3.35 Å
Ca: neighbours 7 to 10 O at 2.21–3.15 Å
Mn: neighbours 4 to 6 O at 1.81–2.26 Å
Cr: neighbours 4 to 6 O at 1.69–2.09 Å
O: neighbours 0 to 2 Mn at 1.81–2.26 Å, 0 to 4 Ca at 2.21–3.15 Å, 0 to 2 Sr at 2.35–3.35 Å, 0 to 2 Cr at 1.69–2.09 Å
Volume 447.4 Å³ per formula unit, formation energy -2.553 eV/atom

### SrCa7Mn7CrO23
Space group P1 (No. 1), 156 atoms in the conventional cell
Cell: a = 10.601 Å, b = 10.626 Å, c = 15.083 Å, α = 90.12 °, β = 90.00 °, γ = 90.09 °
Sr: neighbours 8 to 12 O at 2.34–3.24 Å
Ca: neighbours 8 to 12 O at 2.24–3.14 Å
Mn: neighbours 4 to 6 O at 1.79–2.57 Å
Cr: neighbours 4 to 6 O at 1.67–2.31 Å
O: neighbours 0 to 2 Mn at 1.79–2.57 Å, 0 to 4 Ca at 2.24–3.14 Å, 0 to 3 Sr at 2.34–3.24 Å, 0 to 2 Cr at 1.67–2.31 Å
Volume 424.8 Å³ per formula unit, formation energy -2.551 eV/atom

### SrCa7Mn6Cr2O20
Space group P1 (No. 1), 144 atoms in the conventional cell
Cell: a = 10.771 Å, b = 10.956 Å, c = 15.154 Å, α = 89.48 °, β = 89.63 °, γ = 89.96 °
Sr: neighbours 7 to 11 O at 2.40–3.35 Å
Ca: neighbours 7 to 10 O at 2.20–3.14 Å
Mn: neighbours 3 to 6 O at 1.83–2.29 Å
Cr: neighbours 4 to 6 O at 1.71–2.07 Å
O: neighbours 0 to 2 Mn at 1.83–2.29 Å, 0 to 4 Ca at 2.20–3.14 Å, 0 to 3 Sr at 2.40–3.35 Å, 0 to 2 Cr at 1.71–2.07 Å
Volume 447.1 Å³ per formula unit, formation energy -2.560 eV/atom